Crystal structure (calculated, ±1.2 kcal/mol per atom)

### Yb3In
Space group Fm-3m (No. 225), 16 atoms in the conventional cell
Cell: a = 7.893 Å
Yb ×8 at 0.2500 0.7500 0.2500; neighbours 10 Yb at 3.42–3.95 Å, 4 In at 3.42 Å
Yb ×4 at 0.0000 0.5000 0.5000; neighbours 8 Yb at 3.42 Å, 6 In at 3.95 Å
In ×4 at 0.0000 0.5000 0.0000; neighbours 14 Yb at 3.42–3.95 Å
Volume 122.9 Å³ per formula unit, formation energy -24 kcal/mol

---

Crystal structures

### TaPO5
Space group Pnma (No. 62), 28 atoms in the conventional cell
Cell: a = 11.290 Å, b = 5.343 Å, c = 6.693 Å
Ta ×4 at 0.4375 0.2500 0.1688; neighbours 6 O at 1.89–2.02 Å
P ×4 at 0.1543 0.2500 0.9725; neighbours 4 O at 1.52 Å
O ×4 at 0.0000 0.5000 0.5000; neighbours 2 Ta at 1.89 Å
O ×8 at 0.8720 0.5151 0.1465; neighbours 1 P at 1.52 Å, 1 Ta at 2.02 Å
O ×4 at 0.7853 0.2500 0.4709; neighbours 1 P at 1.53 Å, 1 Ta at 1.96 Å
O ×4 at 0.5817 0.2500 0.3350; neighbours 1 P at 1.53 Å, 1 Ta at 1.97 Å
Volume 100.9 Å³ per formula unit, formation energy -459 kcal/mol

### TaCrCo
Space group Amm2 (No. 38), 24 atoms in the conventional cell
Cell: a = 7.982 Å, b = 4.824 Å, c = 8.256 Å
Ta ×4 at 0.1842 0.0000 0.6700; neighbours 7 Co at 2.74–2.88 Å, 5 Cr at 2.83–2.87 Å, 4 Ta at 2.92–2.96 Å
Ta ×4 at 0.3096 0.0000 0.3379; neighbours 5 Co at 2.80–2.83 Å, 7 Cr at 2.82–2.86 Å, 4 Ta at 2.92–3.04 Å
Cr ×2 at 0.0000 0.0000 0.1629; neighbours 6 Co at 2.34–2.44 Å, 6 Ta at 2.83–2.86 Å
Cr ×4 at 0.5000 0.7544 0.5877; neighbours 4 Cr at 2.32–2.46 Å, 2 Co at 2.49 Å, 6 Ta at 2.82–2.87 Å
Cr ×2 at 0.5000 0.0000 0.8299; neighbours 4 Cr at 2.32–2.46 Å, 2 Co at 2.49 Å, 6 Ta at 2.85 Å
Co ×4 at 0.2437 0.0000 0.0013; neighbours 4 Cr at 2.36–2.49 Å, 2 Co at 2.43 Å, 6 Ta at 2.78–2.83 Å
Co ×4 at 0.0000 0.2461 0.4067; neighbours 2 Cr at 2.34–2.44 Å, 4 Co at 2.37–2.45 Å, 6 Ta at 2.74–2.88 Å
Volume 39.7 Å³ per formula unit, formation energy -11 kcal/mol

### MgSb2O4
Space group P1 (No. 1), 14 atoms in the conventional cell
Cell: a = 5.559 Å, b = 6.193 Å, c = 7.195 Å, α = 106.56 °, β = 97.92 °, γ = 106.88 °
Mg ×1 at 0.9237 0.0739 0.1673; neighbours 5 O at 1.91–2.36 Å
Mg ×1 at 0.1610 0.7874 0.8763; neighbours 6 O at 2.08–2.34 Å
Sb ×1 at 0.9512 0.1394 0.7056; neighbours 3 O at 1.93–2.03 Å
Sb ×1 at 0.5701 0.5318 0.9489; neighbours 4 O at 1.95–2.41 Å
Sb ×1 at 0.6478 0.4694 0.4361; neighbours 3 O at 1.88–2.02 Å
Sb ×1 at 0.2985 0.8618 0.3653; neighbours 3 O at 1.95–2.01 Å
O ×1 at 0.3320 0.1904 0.3852; neighbours 2 Sb at 1.95–1.98 Å, 1 Mg at 2.36 Å
O ×1 at 0.1209 0.8987 0.5914; neighbours 2 Sb at 2.01–2.03 Å, 1 Mg at 2.34 Å
O ×1 at 0.2198 0.4549 0.7701; neighbours 2 Sb at 1.96–2.02 Å, 1 Mg at 2.12 Å
O ×1 at 0.0100 0.7655 0.1366; neighbours 2 Sb at 1.95–2.41 Å, 2 Mg at 2.06–2.18 Å
O ×1 at 0.8718 0.2929 0.3913; neighbours 1 Sb at 1.88 Å, 1 Mg at 1.91 Å
O ×1 at 0.5439 0.8504 0.0353; neighbours 1 Sb at 1.95 Å, 2 Mg at 2.07–2.14 Å
O ×1 at 0.7576 0.5738 0.7365; neighbours 2 Sb at 2.00–2.02 Å, 1 Mg at 2.17 Å
O ×1 at 0.0916 0.1097 0.9541; neighbours 1 Sb at 1.93 Å, 2 Mg at 1.93–2.08 Å
Volume 110.3 Å³ per formula unit, formation energy -302 kcal/mol

### Mg4Si3
Space group P-1 (No. 2), 14 atoms in the conventional cell
Cell: a = 5.614 Å, b = 6.263 Å, c = 8.480 Å, α = 105.57 °, β = 104.47 °, γ = 100.59 °
Mg ×2 at 0.7779 0.8259 0.3204; neighbours 6 Si at 2.68–2.98 Å, 4 Mg at 3.28–3.33 Å
Mg ×2 at 0.3094 0.6532 0.5869; neighbours 6 Si at 2.81–3.11 Å, 6 Mg at 3.27–3.46 Å
Mg ×2 at 0.2721 0.9957 0.0495; neighbours 5 Si at 2.69–3.10 Å, 6 Mg at 2.88–3.46 Å
Mg ×2 at 0.1749 0.5035 0.1630; neighbours 5 Si at 2.61–2.90 Å, 6 Mg at 2.95–3.46 Å
Si ×2 at 0.1002 0.2043 0.3244; neighbours 1 Si at 2.39 Å, 8 Mg at 2.63–3.11 Å
Si ×2 at 0.3317 0.9302 0.3687; neighbours 2 Si at 2.35–2.39 Å, 7 Mg at 2.61–2.96 Å
Si ×2 at 0.6241 0.4043 0.0860; neighbours 1 Si at 2.46 Å, 7 Mg at 2.68–2.90 Å
Volume 133.9 Å³ per formula unit, formation energy -7 kcal/mol